Relaxed crystal structures (calculated, ±3 kJ/mol per atom)

MgMn8O8F8
Space group P1 (No. 1), 25 atoms in the conventional cell
Cell: a = 4.654 Å, b = 4.849 Å, c = 12.204 Å, α = 89.78 °, β = 89.95 °, γ = 89.88 °
Mg ×1 at 0.9892 0.5062 0.4972; neighbours 3 F at 1.86–2.02 Å, 3 O at 1.93–2.13 Å
Mn ×1 at 0.9897 0.9405 0.0018; neighbours 3 O at 1.84–1.98 Å, 3 F at 2.03–2.20 Å
Mn ×1 at 0.0374 0.0015 0.2441; neighbours 3 O at 1.87–1.98 Å, 3 F at 2.01–2.36 Å
Mn ×1 at 0.9311 0.9885 0.5006; neighbours 3 O at 2.03–2.15 Å, 3 F at 2.07–2.15 Å
Mn ×1 at 0.0646 0.0072 0.7562; neighbours 3 O at 2.05–2.14 Å, 3 F at 2.13–2.47 Å
Mn ×1 at 0.4702 0.5500 0.6351; neighbours 3 O at 1.84–1.99 Å, 3 F at 2.03–2.36 Å
Mn ×1 at 0.5386 0.4409 0.1229; neighbours 3 O at 1.89–1.97 Å, 3 F at 2.04–2.20 Å
Mn ×1 at 0.4660 0.5335 0.3620; neighbours 3 O at 1.87–1.93 Å, 3 F at 2.06–2.24 Å
Mn ×1 at 0.4918 0.5111 0.8806; neighbours 3 O at 1.91 Å, 3 F at 2.01–2.20 Å
O ×1 at 0.1494 0.7711 0.3714; neighbours 3 Mn at 1.87–2.15 Å, 1 Mg at 2.13 Å
O ×1 at 0.1402 0.7574 0.6145; neighbours 3 Mn at 1.85–2.14 Å, 1 Mg at 2.01 Å
O ×1 at 0.1861 0.7738 0.8889; neighbours 3 Mn at 1.84–2.05 Å
O ×1 at 0.3408 0.2868 0.2499; neighbours 3 Mn at 1.91–1.98 Å
O ×1 at 0.3364 0.3468 0.7522; neighbours 3 Mn at 1.84–2.08 Å
O ×1 at 0.6901 0.6518 0.0064; neighbours 3 Mn at 1.89–1.98 Å
O ×1 at 0.6221 0.6929 0.4936; neighbours 3 Mn at 1.93–2.03 Å, 1 Mg at 1.93 Å
O ×1 at 0.8425 0.1586 0.1255; neighbours 3 Mn at 1.87–1.97 Å
F ×1 at 0.2277 0.7374 0.1294; neighbours 3 Mn at 2.04–2.15 Å
F ×1 at 0.3005 0.2331 0.0027; neighbours 3 Mn at 2.03–2.20 Å
F ×1 at 0.2966 0.2590 0.4952; neighbours 1 Mg at 1.86 Å, 3 Mn at 2.15–2.36 Å
F ×1 at 0.7148 0.7271 0.2451; neighbours 3 Mn at 2.01–2.20 Å
F ×1 at 0.6771 0.7737 0.7514; neighbours 3 Mn at 2.03–2.20 Å
F ×1 at 0.8112 0.2720 0.3794; neighbours 1 Mg at 2.02 Å, 3 Mn at 2.06–2.36 Å
F ×1 at 0.8058 0.2784 0.6151; neighbours 1 Mg at 2.00 Å, 3 Mn at 2.06–2.47 Å
F ×1 at 0.7967 0.2171 0.8786; neighbours 3 Mn at 2.01–2.20 Å
Volume 275.4 Å³ per formula unit, formation energy -5687 kJ/mol

---

MgMn6O8F4
Space group P1 (No. 1), 19 atoms in the conventional cell
Cell: a = 5.068 Å, b = 5.638 Å, c = 7.497 Å, α = 81.97 °, β = 88.29 °, γ = 88.36 °
Mg ×1 at 0.5023 0.5161 0.4995; neighbours 2 F at 1.95–2.01 Å, 4 O at 1.95–2.08 Å
Mn ×1 at 0.4958 0.5181 0.0179; neighbours 4 O at 2.00–2.49 Å, 2 F at 2.12–2.26 Å
Mn ×1 at 0.5131 0.8987 0.6904; neighbours 4 O at 1.85–1.99 Å, 1 F at 2.04 Å, 1 Mn at 2.80 Å
Mn ×1 at 0.4967 0.1346 0.3368; neighbours 4 O at 1.87–2.38 Å, 2 F at 1.95–2.22 Å, 1 Mn at 2.80 Å
Mn ×1 at 0.0054 0.3064 0.6751; neighbours 4 O at 1.86–2.08 Å, 2 F at 2.04–2.39 Å, 1 Mn at 2.75 Å
Mn ×1 at 0.9976 0.6322 0.3150; neighbours 4 O at 1.83–2.45 Å, 2 F at 1.99–2.09 Å
Mn ×1 at 0.0148 0.9840 0.9869; neighbours 4 O at 1.81–1.95 Å, 2 F at 2.01–2.13 Å, 1 Mn at 2.75 Å
O ×1 at 0.8359 0.3605 0.4407; neighbours 3 Mn at 1.88–2.38 Å, 1 Mg at 1.95 Å
O ×1 at 0.8425 0.0235 0.7769; neighbours 3 Mn at 1.81–1.99 Å
O ×1 at 0.8441 0.6918 0.0950; neighbours 3 Mn at 1.83–2.17 Å
O ×1 at 0.6385 0.8470 0.4540; neighbours 3 Mn at 1.87–2.45 Å, 1 Mg at 1.99 Å
O ×1 at 0.3559 0.1731 0.5713; neighbours 3 Mn at 1.85–2.08 Å, 1 Mg at 2.08 Å
O ×1 at 0.3505 0.4453 0.2694; neighbours 3 Mn at 1.89–2.09 Å, 1 Mg at 2.00 Å
O ×1 at 0.3084 0.8345 0.9036; neighbours 3 Mn at 1.83–2.08 Å
O ×1 at 0.1436 0.2846 0.9035; neighbours 3 Mn at 1.85–2.49 Å
F ×1 at 0.6890 0.1562 0.1055; neighbours 3 Mn at 1.95–2.26 Å
F ×1 at 0.6319 0.5474 0.7459; neighbours 1 Mg at 2.01 Å, 3 Mn at 2.04–2.39 Å
F ×1 at 0.1530 0.6306 0.5697; neighbours 1 Mg at 1.95 Å, 2 Mn at 2.04–2.09 Å
F ×1 at 0.1672 0.9440 0.2346; neighbours 3 Mn at 1.99–2.22 Å
Volume 212.0 Å³ per formula unit, formation energy -4119 kJ/mol

---

MgMn4O4F4
Space group P1 (No. 1), 13 atoms in the conventional cell
Cell: a = 5.179 Å, b = 5.679 Å, c = 5.759 Å, α = 87.03 °, β = 72.19 °, γ = 87.69 °
Mg ×1 at 0.9936 0.5005 0.0185; neighbours 4 F at 1.99–2.06 Å, 2 O at 2.03 Å
Mn ×1 at 0.4753 0.7327 0.6464; neighbours 3 F at 2.10–2.17 Å, 3 O at 2.10–2.23 Å
Mn ×1 at 0.0306 0.0013 0.2423; neighbours 4 O at 1.86–1.95 Å, 1 F at 2.26 Å
Mn ×1 at 0.9311 0.9958 0.7743; neighbours 4 O at 2.00–2.15 Å, 1 F at 2.12 Å
Mn ×1 at 0.4945 0.2224 0.3724; neighbours 3 O at 1.86–2.00 Å, 3 F at 1.94–2.20 Å
O ×1 at 0.1761 0.8167 0.9725; neighbours 3 Mn at 1.86–2.15 Å, 1 Mg at 2.03 Å
O ×1 at 0.2500 0.9498 0.4525; neighbours 4 Mn at 1.90–2.16 Å
O ×1 at 0.7177 0.0573 0.5273; neighbours 4 Mn at 1.86–2.23 Å
O ×1 at 0.8158 0.1798 0.0774; neighbours 3 Mn at 1.90–2.00 Å, 1 Mg at 2.04 Å
F ×1 at 0.7678 0.6530 0.8250; neighbours 1 Mg at 1.99 Å, 2 Mn at 2.10–2.12 Å
F ×1 at 0.7066 0.5565 0.3356; neighbours 1 Mg at 2.00 Å, 2 Mn at 2.10–2.20 Å
F ×1 at 0.2649 0.4019 0.6959; neighbours 1 Mg at 2.05 Å, 2 Mn at 2.16 Å
F ×1 at 0.2508 0.3449 0.1954; neighbours 2 Mn at 1.94–2.26 Å, 1 Mg at 2.06 Å
Volume 161.0 Å³ per formula unit, formation energy -3212 kJ/mol

---

MgMn5O7F
Space group P1 (No. 1), 14 atoms in the conventional cell
Cell: a = 5.787 Å, b = 6.050 Å, c = 6.135 Å, α = 60.54 °, β = 63.83 °, γ = 62.47 °
Mg ×1 at 0.1672 0.1327 0.5147; neighbours 1 F at 1.92 Å, 4 O at 1.95–2.27 Å
Mn ×1 at 0.1192 0.6221 0.6452; neighbours 5 O at 1.89–2.12 Å, 1 F at 2.35 Å
Mn ×1 at 0.6215 0.6129 0.6322; neighbours 6 O at 1.92–2.25 Å
Mn ×1 at 0.9954 0.0029 0.0602; neighbours 4 O at 2.01–2.09 Å
Mn ×1 at 0.6271 0.1256 0.6336; neighbours 5 O at 1.88–2.08 Å, 1 F at 2.29 Å
Mn ×1 at 0.6423 0.6468 0.1123; neighbours 5 O at 2.09–2.27 Å, 1 F at 2.31 Å
O ×1 at 0.4023 0.3818 0.8062; neighbours 3 Mn at 1.89–1.94 Å
O ×1 at 0.3883 0.9167 0.8259; neighbours 4 Mn at 1.90–2.27 Å, 1 Mg at 2.27 Å
O ×1 at 0.3763 0.8189 0.4109; neighbours 3 Mn at 1.94–2.17 Å, 1 Mg at 1.97 Å
O ×1 at 0.8741 0.4118 0.8438; neighbours 4 Mn at 1.93–2.26 Å
O ×1 at 0.9051 0.8872 0.8518; neighbours 4 Mn at 2.05–2.14 Å, 1 Mg at 2.25 Å
O ×1 at 0.8435 0.8566 0.4496; neighbours 4 Mn at 1.98–2.04 Å
O ×1 at 0.8395 0.3542 0.4000; neighbours 3 Mn at 1.88–2.20 Å, 1 Mg at 1.95 Å
F ×1 at 0.3561 0.3880 0.3570; neighbours 1 Mg at 1.92 Å, 3 Mn at 2.29–2.35 Å
Volume 159.4 Å³ per formula unit, formation energy -3026 kJ/mol

---

MgMn6O8F4
Space group P1 (No. 1), 19 atoms in the conventional cell
Cell: a = 4.907 Å, b = 4.937 Å, c = 8.640 Å, α = 89.42 °, β = 88.83 °, γ = 88.56 °
Mg ×1 at 0.4950 0.0207 0.3415; neighbours 2 F at 1.92–1.99 Å, 4 O at 1.94–2.10 Å
Mn ×1 at 0.9830 0.0041 0.9987; neighbours 4 O at 1.84–2.25 Å, 2 F at 2.07–2.22 Å
Mn ×1 at 0.0214 0.9741 0.6646; neighbours 4 O at 1.87–2.10 Å, 2 F at 1.93–2.25 Å, 1 Mn at 2.78 Å
Mn ×1 at 0.9819 0.0288 0.3449; neighbours 4 O at 1.87–2.11 Å, 2 F at 1.94–2.28 Å, 1 Mn at 2.78 Å
Mn ×1 at 0.5490 0.5309 0.1521; neighbours 4 O at 1.85–2.10 Å, 2 F at 2.07–2.42 Å, 1 Mn at 2.72 Å
Mn ×1 at 0.4604 0.4664 0.8446; neighbours 4 O at 1.88–2.14 Å, 2 F at 1.98–2.38 Å, 1 Mn at 2.72 Å
Mn ×1 at 0.5166 0.5113 0.5148; neighbours 4 O at 1.81–2.33 Å, 2 F at 1.97–2.11 Å
O ×1 at 0.7759 0.8499 0.4975; neighbours 3 Mn at 1.87–2.13 Å, 1 Mg at 2.10 Å
O ×1 at 0.7866 0.8723 0.1834; neighbours 3 Mn at 1.89–2.10 Å, 1 Mg at 2.08 Å
O ×1 at 0.6985 0.3130 0.9979; neighbours 3 Mn at 1.85–2.04 Å
O ×1 at 0.6954 0.3534 0.3359; neighbours 3 Mn at 1.92–2.11 Å, 1 Mg at 1.94 Å
O ×1 at 0.3057 0.6736 0.0063; neighbours 3 Mn at 1.87–2.25 Å
O ×1 at 0.3072 0.6495 0.6713; neighbours 3 Mn at 1.81–2.10 Å
O ×1 at 0.1751 0.1458 0.8326; neighbours 3 Mn at 1.84–2.14 Å
O ×1 at 0.2163 0.1551 0.4967; neighbours 3 Mn at 1.88–2.33 Å, 1 Mg at 2.00 Å
F ×1 at 0.8034 0.7971 0.8223; neighbours 3 Mn at 1.93–2.38 Å
F ×1 at 0.6938 0.2991 0.6800; neighbours 3 Mn at 1.97–2.25 Å
F ×1 at 0.3030 0.6887 0.3279; neighbours 1 Mg at 1.92 Å, 3 Mn at 2.07–2.28 Å
F ×1 at 0.2319 0.1661 0.1870; neighbours 3 Mn at 1.94–2.42 Å, 1 Mg at 1.99 Å
Volume 209.2 Å³ per formula unit, formation energy -4060 kJ/mol

---

MgMn6O8F4
Space group P-1 (No. 2), 19 atoms in the conventional cell
Cell: a = 5.280 Å, b = 5.511 Å, c = 7.312 Å, α = 84.19 °, β = 88.86 °, γ = 85.04 °
Mg ×1 at 0.5000 0.5000 0.5000; neighbours 4 O at 1.96–2.16 Å, 2 F at 1.99 Å
Mn ×1 at 0.0000 0.0000 0.0000; neighbours 4 O at 1.90–1.99 Å, 2 F at 2.16 Å
Mn ×2 at 0.0076 0.6435 0.3336; neighbours 4 O at 1.84–2.19 Å, 2 F at 1.95–2.33 Å, 1 Mn at 2.77 Å
Mn ×2 at 0.4389 0.0981 0.2540; neighbours 3 O at 1.87–1.90 Å, 2 F at 1.95–2.54 Å, 1 Mn at 2.78 Å
Mn ×1 at 0.5000 0.5000 0.0000; neighbours 4 O at 1.92–1.94 Å, 2 F at 2.21 Å, 2 Mn at 2.78 Å
O ×2 at 0.3484 0.4342 0.2394; neighbours 3 Mn at 1.87–2.19 Å, 1 Mg at 2.16 Å
O ×2 at 0.3237 0.8193 0.9302; neighbours 3 Mn at 1.87–1.99 Å
O ×2 at 0.1253 0.9553 0.2433; neighbours 3 Mn at 1.90–1.93 Å
O ×2 at 0.1541 0.6284 0.5613; neighbours 2 Mn at 1.84–1.88 Å, 1 Mg at 1.96 Å
F ×2 at 0.3897 0.1723 0.5907; neighbours 3 Mn at 1.95–2.54 Å, 1 Mg at 1.99 Å
F ×2 at 0.1728 0.3300 0.8989; neighbours 3 Mn at 1.95–2.21 Å
Volume 210.8 Å³ per formula unit, formation energy -4173 kJ/mol

---

MgMn6O7F5
Space group P1 (No. 1), 19 atoms in the conventional cell
Cell: a = 5.102 Å, b = 5.146 Å, c = 8.861 Å, α = 85.50 °, β = 85.90 °, γ = 76.05 °
Mg ×1 at 0.4645 0.0452 0.3271; neighbours 3 F at 1.91–2.06 Å, 3 O at 1.95–2.12 Å
Mn ×1 at 0.0097 0.9848 0.0030; neighbours 3 O at 1.87–2.01 Å, 3 F at 1.98–2.23 Å
Mn ×1 at 0.9674 0.0078 0.3418; neighbours 3 O at 1.86–1.90 Å, 3 F at 2.01–2.11 Å
Mn ×1 at 0.0164 0.9997 0.6695; neighbours 3 O at 1.87–1.93 Å, 2 F at 1.90–2.13 Å
Mn ×1 at 0.4736 0.4601 0.8447; neighbours 4 O at 1.88–1.96 Å, 1 F at 2.32 Å
Mn ×1 at 0.6316 0.5653 0.1401; neighbours 4 O at 1.98–2.16 Å, 1 F at 2.41 Å
Mn ×1 at 0.5173 0.5021 0.5206; neighbours 3 O at 1.83–1.91 Å, 2 F at 2.05–2.10 Å
O ×1 at 0.1495 0.1314 0.4850; neighbours 2 Mn at 1.86 Å, 1 Mg at 2.04 Å
O ×1 at 0.7280 0.2932 0.9862; neighbours 3 Mn at 1.87–1.98 Å
O ×1 at 0.6721 0.3115 0.3471; neighbours 3 Mn at 1.89–2.16 Å, 1 Mg at 1.95 Å
O ×1 at 0.6957 0.2890 0.6740; neighbours 3 Mn at 1.83–1.96 Å
O ×1 at 0.3033 0.6805 0.0028; neighbours 3 Mn at 1.89–2.08 Å
O ×1 at 0.2884 0.6709 0.6745; neighbours 3 Mn at 1.86–1.95 Å
O ×1 at 0.8077 0.8686 0.1886; neighbours 3 Mn at 1.90–2.06 Å, 1 Mg at 2.12 Å
F ×1 at 0.2083 0.1569 0.1734; neighbours 1 Mg at 1.91 Å, 2 Mn at 2.08–2.23 Å
F ×1 at 0.2047 0.1560 0.8373; neighbours 3 Mn at 1.98–2.32 Å
F ×1 at 0.3047 0.7117 0.3444; neighbours 3 Mn at 2.01–2.41 Å, 1 Mg at 2.06 Å
F ×1 at 0.7146 0.8172 0.4858; neighbours 1 Mg at 2.06 Å, 2 Mn at 2.10 Å
F ×1 at 0.8425 0.8342 0.8327; neighbours 2 Mn at 1.90–2.07 Å
Volume 224.8 Å³ per formula unit, formation energy -4261 kJ/mol

---

MgMn8O13F3
Space group P1 (No. 1), 25 atoms in the conventional cell
Cell: a = 5.594 Å, b = 6.534 Å, c = 6.888 Å, α = 94.27 °, β = 94.15 °, γ = 91.19 °
Mg ×1 at 0.1164 0.3869 0.1145; neighbours 6 O at 1.93–2.19 Å
Mn ×1 at 0.6385 0.3651 0.1082; neighbours 5 O at 1.87–2.06 Å, 1 F at 2.17 Å, 1 Mn at 2.77 Å
Mn ×1 at 0.3443 0.1240 0.3770; neighbours 4 O at 1.85–2.13 Å, 2 F at 2.01–2.15 Å
Mn ×1 at 0.8560 0.8809 0.1211; neighbours 4 O at 1.88–1.97 Å, 2 F at 2.12–2.34 Å
Mn ×1 at 0.8718 0.3823 0.6298; neighbours 5 O at 1.85–1.97 Å, 1 F at 1.96 Å
Mn ×1 at 0.1761 0.1027 0.8389; neighbours 5 O at 1.89–2.46 Å, 1 F at 1.91 Å
Mn ×1 at 0.1253 0.6564 0.4087; neighbours 5 O at 1.85–2.00 Å
Mn ×1 at 0.4047 0.6103 0.8483; neighbours 5 O at 1.82–2.02 Å, 1 F at 2.03 Å, 2 Mn at 2.77 Å
Mn ×1 at 0.6534 0.8744 0.6314; neighbours 5 O at 1.85–1.93 Å, 1 F at 1.93 Å, 1 Mn at 2.78 Å
O ×1 at 0.8712 0.1613 0.0756; neighbours 3 Mn at 1.88–2.46 Å, 1 Mg at 1.98 Å
O ×1 at 0.3647 0.1725 0.0985; neighbours 3 Mn at 1.96–2.03 Å, 1 Mg at 2.00 Å
O ×1 at 0.4083 0.5684 0.1120; neighbours 2 Mn at 1.86 Å, 1 Mg at 2.00 Å
O ×1 at 0.4126 0.0682 0.6343; neighbours 3 Mn at 1.85–2.01 Å
O ×1 at 0.1072 0.3694 0.4301; neighbours 3 Mn at 1.89–2.13 Å, 1 Mg at 2.19 Å
O ×1 at 0.8983 0.0901 0.6657; neighbours 3 Mn at 1.89–1.95 Å
O ×1 at 0.8915 0.5987 0.1763; neighbours 3 Mn at 1.92–2.06 Å, 1 Mg at 1.93 Å
O ×1 at 0.1349 0.3966 0.8187; neighbours 3 Mn at 1.89–2.02 Å, 1 Mg at 2.05 Å
O ×1 at 0.8729 0.6603 0.5971; neighbours 3 Mn at 1.85–1.99 Å
O ×1 at 0.1140 0.9168 0.3197; neighbours 3 Mn at 1.85–1.91 Å
O ×1 at 0.6355 0.4198 0.8191; neighbours 3 Mn at 1.82–2.05 Å
O ×1 at 0.4018 0.6765 0.5904; neighbours 3 Mn at 1.86–1.91 Å
O ×1 at 0.6285 0.8281 0.8905; neighbours 3 Mn at 1.85–1.97 Å
F ×1 at 0.6223 0.3262 0.4175; neighbours 3 Mn at 1.96–2.17 Å
F ×1 at 0.6303 0.9114 0.3550; neighbours 3 Mn at 1.93–2.15 Å
F ×1 at 0.1525 0.8228 0.9015; neighbours 3 Mn at 1.91–2.34 Å
Volume 250.3 Å³ per formula unit, formation energy -4998 kJ/mol

---

Crystal structures of Li2MnF4 (±7 meV/atom)

A) I4/mmm, 74.3 Å³ per formula unit, energy above the lowest 55 meV/atom; a = 4.095 Å, c = 8.861 Å
   Li (0.000, 0.500, 0.750): 6 F at 2.05–2.22 Å
   Mn (0.500, 0.500, 0.500): 6 F at 2.05–2.10 Å
   F (0.000, 0.000, 0.763): 4 Li at 2.05 Å, 1 Mn at 2.10 Å
   F (0.500, 0.000, 0.000): 2 Mn at 2.05 Å, 2 Li at 2.22 Å
B) P2_1/c, 74.8 Å³ per formula unit, energy above the lowest 0 meV/atom; a = 5.851 Å, b = 5.236 Å, c = 5.352 Å, β = 114.2 °
   Li (0.854, 0.466, 0.129): 4 F at 1.86–1.95 Å
   Mn (0.500, 0.500, 0.500): 6 F at 2.10–2.12 Å
   F (0.634, 0.842, 0.726): 1 Li at 1.86 Å, 2 Mn at 2.10–2.12 Å
   F (0.152, 0.646, 0.221): 3 Li at 1.86–1.95 Å, 1 Mn at 2.12 Å
C) P2_1/c, 82.0 Å³ per formula unit, energy above the lowest 19 meV/atom; a = 6.022 Å, b = 5.393 Å, c = 5.691 Å, β = 117.4 °
   Li (0.543, 0.282, 0.947): 4 F at 1.82–1.92 Å
   Mn (0.000, 0.000, 0.500): 6 F at 2.08–2.16 Å
   F (0.386, 0.105, 0.642): 3 Li at 1.82–1.92 Å, 1 Mn at 2.16 Å
   F (0.874, 0.206, 0.152): 1 Li at 1.83 Å, 2 Mn at 2.08–2.11 Å